Crystal structures (computed, from a machine-learned potential, ±0.07 eV per atom)

### DyUAl4
Space group F-43m (No. 216), 24 atoms in the conventional cell
Cell: a = 7.803 Å
Dy ×4 at 0.0000 0.0000 0.0000
U ×4 at 0.2500 0.7500 0.7500
Al ×16 at 0.1246 0.1246 0.6246
Volume 118.8 Å³ per formula unit, formation energy -2.44 eV per formula unit

### Li3Co2O5
Space group P-1 (No. 2), 20 atoms in the conventional cell
Cell: a = 4.847 Å, b = 4.918 Å, c = 7.403 Å, α = 71.10 °, β = 71.06 °, γ = 80.39 °
Li ×2 at 0.2126 0.5054 0.5991
Li ×2 at 0.4021 0.4887 0.2048
Li ×1 at 0.0000 0.5000 0.0000
Li ×1 at 0.5000 0.0000 0.5000
Co ×2 at 0.8969 0.0012 0.6963
Co ×2 at 0.3006 0.0017 0.8979
O ×2 at 0.9515 0.2159 0.8550
O ×2 at 0.1279 0.2259 0.4515
O ×2 at 0.5571 0.2272 0.6683
O ×2 at 0.7696 0.2238 0.2428
O ×2 at 0.3532 0.2182 0.0583
Volume 78.8 Å³ per formula unit, formation energy -17.36 eV per formula unit

### BeTbCu4
Space group P-6m2 (No. 187), 6 atoms in the conventional cell
Cell: a = 5.056 Å, c = 3.855 Å
Tb ×1 at 0.0000 0.0000 0.5000
Be ×1 at 0.3333 0.6667 0.5000
Cu ×1 at 0.6667 0.3333 0.5000
Cu ×3 at 0.0089 0.5044 0.0000
Volume 85.3 Å³ per formula unit, formation energy -0.78 eV per formula unit

### EuRh3Ge7
Space group R-3c (No. 167), 66 atoms in the conventional cell
Cell: a = 7.849 Å, c = 20.612 Å
Eu ×6 at 0.3333 0.6667 0.1667
Ge ×36 at 0.1365 0.6801 0.0307
Ge ×6 at 0.0000 0.0000 0.2500
Rh ×18 at 0.3164 0.3164 0.2500
Volume 183.3 Å³ per formula unit, formation energy -5.63 eV per formula unit

### La3Sm
Space group I4/mmm (No. 139), 8 atoms in the conventional cell
Cell: a = 5.241 Å, c = 10.454 Å
La ×4 at 0.5000 0.0000 0.7500
La ×2 at 0.5000 0.5000 0.0000
Sm ×2 at 0.0000 0.0000 0.0000
Volume 143.6 Å³ per formula unit, formation energy 0.12 eV per formula unit

### K5AlCr4Mo10O40
Space group P-1 (No. 2), 120 atoms in the conventional cell
Cell: a = 5.646 Å, b = 9.109 Å, c = 39.125 Å, α = 96.61 °, β = 90.05 °, γ = 108.05 °
K: neighbours 8 O at 2.66–2.98 Å
Al: neighbours 6 O at 1.87–1.93 Å
Cr: neighbours 6 O at 1.94–1.98 Å
Mo: neighbours 4 O at 1.71–1.80 Å
O: neighbours 1 Mo at 1.71–1.80 Å, 0 to 1 Cr at 1.94–1.98 Å, 0 to 1 Al at 1.87–1.93 Å, 0 to 2 K at 2.66–2.98 Å
Volume 949.6 Å³ per formula unit, formation energy -131.37 eV per formula unit

### AgSe5
Space group P1 (No. 1), 12 atoms in the conventional cell
Cell: a = 6.117 Å, b = 6.480 Å, c = 8.694 Å, α = 70.24 °, β = 87.91 °, γ = 78.20 °
Ag ×1 at 0.6444 0.6039 0.9669
Ag ×1 at 0.1398 0.5525 0.0383
Se ×1 at 0.8067 0.1238 0.0179
Se ×1 at 0.4020 0.1846 0.9704
Se ×1 at 0.7671 0.9526 0.2955
Se ×1 at 0.3129 0.2732 0.6983
Se ×1 at 0.3031 0.6781 0.5863
Se ×1 at 0.7974 0.2483 0.4121
Se ×1 at 0.0672 0.8309 0.7548
Se ×1 at 0.5507 0.5692 0.2554
Se ×1 at 0.1459 0.3459 0.3426
Se ×1 at 0.6629 0.7171 0.6614
Volume 158.6 Å³ per formula unit, formation energy 0.49 eV per formula unit

### Sb8Cl2O15
Space group P1 (No. 1), 25 atoms in the conventional cell
Cell: a = 8.116 Å, b = 8.223 Å, c = 8.255 Å, α = 61.17 °, β = 75.85 °, γ = 75.82 °
Sb ×1 at 0.5981 0.9029 0.9368
Sb ×1 at 0.6711 0.4148 0.9441
Sb ×1 at 0.3945 0.4297 0.4529
Sb ×1 at 0.3805 0.9343 0.4637
Sb ×1 at 0.6970 0.1013 0.4523
Sb ×1 at 0.7338 0.6404 0.3939
Sb ×1 at 0.2832 0.6891 0.9827
Sb ×1 at 0.3002 0.2397 0.9627
Cl ×1 at 0.9467 0.4921 0.0062
Cl ×1 at 0.9868 0.0243 0.3599
O ×1 at 0.7365 0.8042 0.1273
O ×1 at 0.6446 0.2238 0.1987
O ×1 at 0.2845 0.8008 0.7172
O ×1 at 0.2781 0.3727 0.7003
O ×1 at 0.3517 0.9312 0.9672
O ×1 at 0.4035 0.4413 0.9647
O ×1 at 0.6403 0.8652 0.4684
O ×1 at 0.6544 0.3483 0.4546
O ×1 at 0.4827 0.6553 0.4444
O ×1 at 0.4455 0.1229 0.5351
O ×1 at 0.5541 0.6491 0.9872
O ×1 at 0.5550 0.1531 0.9177
O ×1 at 0.9929 0.1139 0.8154
O ×1 at 0.0155 0.1973 0.6469
O ×1 at 0.7489 0.9522 0.7096
Volume 462.7 Å³ per formula unit, formation energy -31.33 eV per formula unit